Crystal structures (computed, ±0.03 eV per atom)

Pb3P4O13
Space group P-1 (No. 2), 40 atoms in the conventional cell
Cell: a = 7.309 Å, b = 7.791 Å, c = 10.149 Å, α = 102.02 °, β = 104.30 °, γ = 94.38 °
P ×2 at 0.8143 0.3046 0.0322; neighbours 4 O at 1.50–1.63 Å
P ×2 at 0.3637 0.0416 0.1382; neighbours 4 O at 1.49–1.59 Å
P ×2 at 0.8608 0.0349 0.6636; neighbours 4 O at 1.48–1.60 Å
P ×2 at 0.3333 0.3033 0.5098; neighbours 4 O at 1.50–1.63 Å
Pb ×2 at 0.7950 0.2739 0.3836; neighbours 7 O at 2.40–2.89 Å
Pb ×2 at 0.3062 0.2703 0.8498; neighbours 8 O at 2.42–3.08 Å
Pb ×2 at 0.2471 0.4786 0.2289; neighbours 8 O at 2.45–2.92 Å
O ×2 at 0.3435 0.6129 0.0545; neighbours 1 P at 1.54 Å, 3 Pb at 2.45–2.97 Å
O ×2 at 0.8453 0.3800 0.1876; neighbours 1 P at 1.52 Å, 3 Pb at 2.40–3.08 Å
O ×2 at 0.9940 0.3089 0.9866; neighbours 1 P at 1.50 Å, 2 Pb at 2.69–2.95 Å
O ×2 at 0.2724 0.9028 0.9943; neighbours 2 P at 1.58–1.63 Å
O ×2 at 0.3871 0.2187 0.1053; neighbours 1 P at 1.49 Å, 2 Pb at 2.57–2.64 Å
O ×2 at 0.5385 0.9836 0.2190; neighbours 1 P at 1.49 Å, 2 Pb at 2.42–2.77 Å
O ×2 at 0.2002 0.0395 0.2163; neighbours 2 P at 1.59 Å
O ×2 at 0.4264 0.3530 0.6662; neighbours 1 P at 1.52 Å, 2 Pb at 2.43–2.50 Å
O ×2 at 0.1526 0.3894 0.4716; neighbours 1 P at 1.53 Å, 3 Pb at 2.57–2.92 Å
O ×2 at 0.5374 0.6749 0.5817; neighbours 1 P at 1.50 Å, 2 Pb at 2.59–2.71 Å
O ×2 at 0.2659 0.0915 0.4771; neighbours 2 P at 1.58–1.63 Å
O ×2 at 0.0655 0.0066 0.6841; neighbours 1 P at 1.50 Å, 2 Pb at 2.52–2.59 Å
O ×2 at 0.8187 0.2174 0.6590; neighbours 1 P at 1.48 Å, 2 Pb at 2.54–2.89 Å
Volume 271.4 Å³ per formula unit, formation energy -43.97 eV per formula unit

Pb3P2O8
Space group R-3m (No. 166), 39 atoms in the conventional cell
Cell: a = 5.443 Å, c = 20.113 Å
P ×6 at 0.6667 0.3333 0.9295; neighbours 4 O at 1.54 Å
Pb ×6 at 0.0000 0.0000 0.7877; neighbours 10 O at 2.32–2.88 Å
Pb ×3 at 0.3333 0.6667 0.6667; neighbours 6 O at 2.57 Å
O ×18 at 0.8208 0.1792 0.9036; neighbours 1 P at 1.54 Å, 4 Pb at 2.57–2.88 Å
O ×6 at 0.3333 0.6667 0.9942; neighbours 1 P at 1.54 Å, 1 Pb at 2.32 Å
Volume 172.0 Å³ per formula unit, formation energy -26.56 eV per formula unit
Same arrangement of atoms: Pb3V2O8

Pb5P3O13
Space group P-1 (No. 2), 42 atoms in the conventional cell
Cell: a = 7.310 Å, b = 9.679 Å, c = 9.691 Å, α = 119.79 °, β = 90.19 °, γ = 90.16 °
P ×2 at 0.7582 0.3824 0.9771; neighbours 4 O at 1.53 Å
P ×2 at 0.7446 0.0238 0.4060; neighbours 4 O at 1.53–1.55 Å
P ×2 at 0.7460 0.5950 0.6182; neighbours 4 O at 1.53 Å
Pb ×2 at 0.9972 0.6765 0.3420; neighbours 9 O at 2.47–2.99 Å
Pb ×2 at 0.4967 0.3435 0.6748; neighbours 9 O at 2.48–2.94 Å
Pb ×2 at 0.7237 0.0051 0.7720; neighbours 8 O at 2.37–3.01 Å
Pb ×2 at 0.7422 0.2307 0.2368; neighbours 8 O at 2.39–2.96 Å
Pb ×2 at 0.7824 0.7680 0.9955; neighbours 8 O at 2.36–3.04 Å
O ×2 at 0.7553 0.4842 0.1591; neighbours 1 P at 1.53 Å, 3 Pb at 2.48–2.90 Å
O ×2 at 0.7455 0.8418 0.3278; neighbours 1 P at 1.53 Å, 3 Pb at 2.49–2.95 Å
O ×2 at 0.7496 0.6720 0.5128; neighbours 1 P at 1.53 Å, 3 Pb at 2.47–2.95 Å
O ×2 at 0.7458 0.4871 0.8987; neighbours 1 P at 1.54 Å, 3 Pb at 2.41–2.80 Å
O ×2 at 0.7417 0.1027 0.5891; neighbours 1 P at 1.55 Å, 3 Pb at 2.39–2.73 Å
O ×2 at 0.7601 0.4119 0.5161; neighbours 1 P at 1.55 Å, 3 Pb at 2.39–2.75 Å
O ×2 at 0.5961 0.2637 0.9170; neighbours 1 P at 1.54 Å, 3 Pb at 2.37–2.96 Å
O ×2 at 0.5747 0.0818 0.3529; neighbours 1 P at 1.55 Å, 3 Pb at 2.43–2.94 Å
O ×2 at 0.5693 0.6365 0.7160; neighbours 1 P at 1.54 Å, 3 Pb at 2.55–2.81 Å
O ×2 at 0.0651 0.7173 0.0806; neighbours 1 P at 1.55 Å, 3 Pb at 2.36–2.80 Å
O ×2 at 0.0870 0.9154 0.6430; neighbours 1 P at 1.54 Å, 3 Pb at 2.56–2.89 Å
O ×2 at 0.0908 0.3447 0.2634; neighbours 1 P at 1.55 Å, 3 Pb at 2.38–2.99 Å
O ×1 at 0.5000 0.0000 0.0000; neighbours 6 Pb at 2.77–3.04 Å
O ×1 at 0.0000 0.0000 0.0000; neighbours 6 Pb at 2.73–3.01 Å
Volume 297.5 Å³ per formula unit, formation energy -40.13 eV per formula unit

Pb4P2O9
Space group P2_1/c (No. 14), 60 atoms in the conventional cell
Cell: a = 9.407 Å, b = 7.087 Å, c = 14.378 Å, β = 104.36 °
P ×4 at 0.6322 0.2327 0.1843; neighbours 4 O at 1.54 Å
P ×4 at 0.9684 0.7935 0.0979; neighbours 4 O at 1.52–1.56 Å
Pb ×4 at 0.7150 0.5130 0.3888; neighbours 6 O at 2.24–3.09 Å
Pb ×4 at 0.6819 0.9993 0.4158; neighbours 5 O at 2.22–2.67 Å
Pb ×4 at 0.6717 0.7721 0.1681; neighbours 6 O at 2.24–2.86 Å
Pb ×4 at 0.0342 0.8023 0.3530; neighbours 6 O at 2.33–3.08 Å
O ×4 at 0.5707 0.1387 0.2637; neighbours 1 P at 1.55 Å, 2 Pb at 2.39–2.86 Å
O ×4 at 0.7073 0.4223 0.2186; neighbours 1 P at 1.54 Å, 3 Pb at 2.51–2.99 Å
O ×4 at 0.9314 0.7270 0.1927; neighbours 1 P at 1.56 Å, 2 Pb at 2.33–2.40 Å
O ×4 at 0.0816 0.6651 0.0719; neighbours 1 P at 1.52 Å, 3 Pb at 2.48–3.09 Å
O ×4 at 0.7638 0.7889 0.3269; neighbours 4 Pb at 2.22–2.48 Å
O ×4 at 0.5027 0.2590 0.0959; neighbours 1 P at 1.54 Å, 2 Pb at 2.41–2.74 Å
O ×4 at 0.7488 0.1005 0.1601; neighbours 1 P at 1.55 Å, 2 Pb at 2.45–2.54 Å
O ×4 at 0.0303 0.5037 0.6100; neighbours 1 P at 1.54 Å, 2 Pb at 2.35–2.40 Å
O ×4 at 0.8201 0.7157 0.5231; neighbours 1 P at 1.54 Å, 3 Pb at 2.41–2.78 Å
Volume 232.1 Å³ per formula unit, formation energy -29.08 eV per formula unit

Pb10P6O25
Space group P2_1 (No. 4), 82 atoms in the conventional cell
Cell: a = 9.787 Å, b = 7.356 Å, c = 16.936 Å, β = 90.10 °
P ×2 at 0.8639 0.7481 0.2663; neighbours 4 O at 1.54 Å
P ×2 at 0.9137 0.7479 0.5550; neighbours 4 O at 1.54 Å
P ×2 at 0.9636 0.7478 0.9334; neighbours 4 O at 1.54 Å
P ×2 at 0.3580 0.7484 0.7631; neighbours 4 O at 1.53–1.56 Å
P ×2 at 0.4289 0.7487 0.0463; neighbours 4 O at 1.53–1.57 Å
P ×2 at 0.4693 0.7486 0.4398; neighbours 4 O at 1.52–1.57 Å
Pb ×2 at 0.7588 0.9914 0.0834; neighbours 9 O at 2.50–2.93 Å
Pb ×2 at 0.7589 0.5039 0.0834; neighbours 9 O at 2.50–2.93 Å
Pb ×2 at 0.7583 0.9991 0.4179; neighbours 9 O at 2.53–2.93 Å
Pb ×2 at 0.7579 0.4964 0.4179; neighbours 9 O at 2.53–2.96 Å
Pb ×2 at 0.8590 0.2430 0.6359; neighbours 7 O at 2.25–3.00 Å
Pb ×2 at 0.8600 0.2422 0.8630; neighbours 6 O at 2.24–2.69 Å
Pb ×2 at 0.9976 0.7453 0.7509; neighbours 6 O at 2.28–2.78 Å
Pb ×2 at 0.3878 0.2452 0.1247; neighbours 6 O at 2.24–2.96 Å
Pb ×2 at 0.3786 0.2461 0.3773; neighbours 6 O at 2.26–2.87 Å
Pb ×2 at 0.4880 0.7431 0.2506; neighbours 6 O at 2.25–2.71 Å
O ×2 at 0.7416 0.2310 0.7496; neighbours 3 Pb at 2.24 Å
O ×2 at 0.7866 0.2474 0.1981; neighbours 1 P at 1.56 Å, 3 Pb at 2.28–2.72 Å
O ×2 at 0.8302 0.7472 0.1778; neighbours 1 P at 1.54 Å, 2 Pb at 2.50 Å
O ×2 at 0.8310 0.9160 0.5821; neighbours 1 P at 1.55 Å, 3 Pb at 2.50–2.93 Å
O ×2 at 0.8302 0.5818 0.5833; neighbours 1 P at 1.55 Å, 3 Pb at 2.47–2.96 Å
O ×2 at 0.8405 0.7479 0.9899; neighbours 1 P at 1.54 Å, 3 Pb at 2.52–2.96 Å
O ×2 at 0.9009 0.2468 0.0204; neighbours 1 P at 1.54 Å, 3 Pb at 2.57–2.69 Å
O ×2 at 0.9200 0.7466 0.4642; neighbours 1 P at 1.54 Å, 3 Pb at 2.55–2.75 Å
O ×2 at 0.9417 0.2480 0.4092; neighbours 1 P at 1.54 Å, 3 Pb at 2.57–2.78 Å
O ×2 at 0.9486 0.5788 0.2895; neighbours 1 P at 1.55 Å, 3 Pb at 2.57–2.93 Å
O ×2 at 0.9479 0.9183 0.2889; neighbours 1 P at 1.55 Å, 3 Pb at 2.55–2.93 Å
O ×2 at 0.9610 0.5806 0.8781; neighbours 1 P at 1.55 Å, 3 Pb at 2.50–2.89 Å
O ×2 at 0.9617 0.9166 0.8788; neighbours 1 P at 1.55 Å, 3 Pb at 2.53–2.88 Å
O ×2 at 0.2677 0.2478 0.6834; neighbours 1 P at 1.55 Å, 3 Pb at 2.53–2.64 Å
O ×2 at 0.3421 0.7476 0.6734; neighbours 1 P at 1.53 Å, 3 Pb at 2.59–2.87 Å
O ×2 at 0.3486 0.5798 0.0733; neighbours 1 P at 1.54 Å, 3 Pb at 2.60–2.93 Å
O ×2 at 0.3508 0.9190 0.0736; neighbours 1 P at 1.54 Å, 3 Pb at 2.58–2.93 Å
O ×2 at 0.3473 0.7470 0.4955; neighbours 1 P at 1.52 Å, 3 Pb at 2.56–3.00 Å
O ×2 at 0.3959 0.2488 0.5101; neighbours 1 P at 1.57 Å, 3 Pb at 2.26–2.68 Å
O ×2 at 0.4285 0.7488 0.9537; neighbours 1 P at 1.57 Å, 3 Pb at 2.24–2.71 Å
O ×2 at 0.4234 0.2470 0.9248; neighbours 1 P at 1.53 Å, 2 Pb at 2.53 Å
O ×2 at 0.4378 0.5823 0.7942; neighbours 1 P at 1.54 Å, 3 Pb at 2.50–2.91 Å
O ×2 at 0.4361 0.9164 0.7937; neighbours 1 P at 1.54 Å, 3 Pb at 2.54–2.90 Å
O ×2 at 0.4722 0.9184 0.3867; neighbours 1 P at 1.54 Å, 3 Pb at 2.58–2.91 Å
O ×2 at 0.4737 0.5797 0.3860; neighbours 1 P at 1.54 Å, 3 Pb at 2.59–2.90 Å
Volume 609.6 Å³ per formula unit, formation energy -82.23 eV per formula unit

Pb5P3O12
Space group P-6 (No. 174), 40 atoms in the conventional cell
Cell: a = 9.723 Å, c = 7.336 Å
P ×3 at 0.7365 0.6937 0.5000; neighbours 4 O at 1.54 Å
P ×3 at 0.9370 0.6425 0.0000; neighbours 4 O at 1.53–1.56 Å
Pb ×3 at 0.5528 0.8863 0.5000; neighbours 5 O at 2.57–2.72 Å
Pb ×3 at 0.0821 0.4186 0.0000; neighbours 6 O at 2.25–2.71 Å
Pb ×2 at 0.6667 0.3333 0.2586; neighbours 9 O at 2.46–2.85 Å
Pb ×2 at 0.0000 0.0000 0.2533; neighbours 9 O at 2.52–2.97 Å
O ×6 at 0.6729 0.7393 0.3308; neighbours 1 P at 1.55 Å, 3 Pb at 2.56–2.97 Å
O ×6 at 0.9797 0.5764 0.1685; neighbours 1 P at 1.54 Å, 3 Pb at 2.53–2.85 Å
O ×3 at 0.4846 0.1653 0.5000; neighbours 1 P at 1.54 Å, 2 Pb at 2.46 Å
O ×3 at 0.1759 0.1985 0.0000; neighbours 1 P at 1.53 Å, 3 Pb at 2.61–2.71 Å
O ×3 at 0.9194 0.7931 0.5000; neighbours 1 P at 1.54 Å, 3 Pb at 2.52–2.72 Å
O ×3 at 0.7539 0.5733 0.0000; neighbours 1 P at 1.56 Å, 3 Pb at 2.25–2.79 Å
Volume 300.3 Å³ per formula unit, formation energy -39.21 eV per formula unit

Pb3P2O8
Space group P-3 (No. 147), 78 atoms in the conventional cell
Cell: a = 9.744 Å, c = 14.234 Å
P ×6 at 0.0185 0.6206 0.8728; neighbours 4 O at 1.54 Å
P ×6 at 0.0172 0.6210 0.3747; neighbours 4 O at 1.53–1.55 Å
Pb ×6 at 0.9962 0.7420 0.1302; neighbours 6 O at 2.22–2.83 Å
Pb ×6 at 0.0097 0.7537 0.6263; neighbours 6 O at 2.21–2.72 Å
Pb ×2 at 0.3333 0.6667 0.5180; neighbours 9 O at 2.36–3.02 Å
Pb ×2 at 0.3333 0.6667 0.9854; neighbours 9 O at 2.61–2.73 Å
Pb ×2 at 0.3333 0.6667 0.2467; neighbours 9 O at 2.45–2.88 Å
O ×6 at 0.0835 0.7329 0.2889; neighbours 1 P at 1.55 Å, 3 Pb at 2.43–2.88 Å
O ×6 at 0.0649 0.7407 0.7920; neighbours 1 P at 1.54 Å, 2 Pb at 2.44–2.50 Å
O ×6 at 0.0880 0.7261 0.4622; neighbours 1 P at 1.54 Å, 3 Pb at 2.51–2.84 Å
O ×6 at 0.0856 0.7204 0.9628; neighbours 1 P at 1.54 Å, 3 Pb at 2.58–2.73 Å
O ×6 at 0.0969 0.5173 0.8629; neighbours 1 P at 1.54 Å, 2 Pb at 2.22–2.67 Å
O ×6 at 0.0817 0.5046 0.3694; neighbours 1 P at 1.55 Å, 3 Pb at 2.21–3.02 Å
O ×6 at 0.3225 0.8368 0.1233; neighbours 1 P at 1.54 Å, 3 Pb at 2.45–2.83 Å
O ×6 at 0.3028 0.8362 0.6242; neighbours 1 P at 1.53 Å, 2 Pb at 2.36–2.55 Å
Volume 195.0 Å³ per formula unit, formation energy -26.63 eV per formula unit

Pb5P6O11
Space group P1 (No. 1), 22 atoms in the conventional cell
Cell: a = 4.201 Å, b = 7.058 Å, c = 14.116 Å, α = 84.12 °, β = 88.97 °, γ = 88.09 °
P ×1 at 0.4783 0.0599 0.1294; neighbours 1 O at 1.54 Å
P ×1 at 0.0663 0.4740 0.1751; neighbours 2 O at 1.51–1.54 Å
P ×1 at 0.8912 0.8724 0.4548; neighbours 1 O at 1.52 Å
P ×1 at 0.2690 0.3499 0.5107; neighbours 3 O at 1.47 Å
P ×1 at 0.0069 0.4536 0.7614; neighbours 1 O at 1.63 Å
P ×1 at 0.2973 0.9241 0.8796; neighbours 3 O at 1.52–1.54 Å
Pb ×1 at 0.9883 0.9095 0.0427; neighbours 1 O at 2.43 Å
Pb ×1 at 0.3963 0.7573 0.3528; neighbours 3 O at 2.32–2.59 Å
Pb ×1 at 0.7303 0.1486 0.7068; neighbours 4 O at 2.34–2.86 Å
Pb ×1 at 0.5059 0.6870 0.6899; neighbours 5 O at 2.64–3.05 Å
Pb ×1 at 0.5042 0.4210 0.9561; neighbours 6 O at 2.32–3.05 Å
O ×1 at 0.5104 0.0041 0.2371; neighbours 1 P at 1.54 Å, 1 Pb at 2.32 Å
O ×1 at 0.2966 0.6030 0.2153; neighbours 1 P at 1.51 Å, 1 Pb at 2.37 Å
O ×1 at 0.9568 0.5663 0.0773; neighbours 1 P at 1.54 Å, 3 Pb at 2.43–3.05 Å
O ×1 at 0.9811 0.7402 0.5424; neighbours 1 P at 1.52 Å, 2 Pb at 2.86–3.05 Å
O ×1 at 0.1101 0.1808 0.5579; neighbours 1 P at 1.48 Å, 1 Pb at 2.61 Å
O ×1 at 0.1971 0.4223 0.4115; neighbours 1 P at 1.47 Å, 1 Pb at 2.59 Å
O ×1 at 0.5198 0.4377 0.5628; neighbours 1 P at 1.48 Å, 2 Pb at 2.64–2.86 Å
O ×1 at 0.9940 0.4241 0.8773; neighbours 1 P at 1.63 Å, 2 Pb at 2.32–2.43 Å
O ×1 at 0.5022 0.7393 0.8832; neighbours 1 P at 1.54 Å, 2 Pb at 2.37–2.79 Å
O ×1 at 0.0950 0.9401 0.7909; neighbours 1 P at 1.52 Å, 2 Pb at 2.34–2.90 Å
O ×1 at 0.5027 0.0988 0.8850; neighbours 1 P at 1.54 Å, 2 Pb at 2.58–2.67 Å
Volume 416.1 Å³ per formula unit, formation energy -26.31 eV per formula unit